Relaxed crystal structure (calculated, from a machine-learned potential, ±5 kJ/mol per atom)

NdSn2
Space group Cmmm (No. 65), 12 atoms in the conventional cell
Cell: a = 4.436 Å, b = 15.665 Å, c = 4.560 Å
Nd ×4 at 0.5000 0.6458 0.5000
Sn ×2 at 0.0000 0.5000 0.5000
Sn ×2 at 0.5000 0.5000 0.0000
Sn ×4 at 0.5000 0.8160 0.0000
Volume 79.2 Å³ per formula unit, formation energy -225 kJ/mol